Crystal structures (calculated, from a machine-learned potential, ±0.05 eV per atom)

### PrAsO4
Space group I4_1/amd (No. 141), 24 atoms in the conventional cell, origin choice 2
Cell: a = 7.265 Å, c = 6.455 Å
Pr ×4 at 0.5000 0.2500 0.6250; neighbours 8 O at 2.40–2.51 Å
As ×4 at 0.0000 0.2500 0.3750; neighbours 4 O at 1.68 Å
O ×16 at 0.0000 0.4282 0.2085; neighbours 1 As at 1.68 Å, 2 Pr at 2.40–2.51 Å
Volume 85.2 Å³ per formula unit, formation energy -16.13 eV per formula unit

### Zr2CN
Space group R-3m (No. 166), 12 atoms in the conventional cell
Cell: a = 3.270 Å, c = 16.030 Å
Zr ×6 at 0.3333 0.6667 0.4159; neighbours 3 C at 2.31 Å, 3 N at 2.32 Å
C ×3 at 0.3333 0.6667 0.6667; neighbours 6 Zr at 2.31 Å
N ×3 at 0.0000 0.0000 0.5000; neighbours 6 Zr at 2.32 Å
Volume 49.5 Å³ per formula unit, formation energy -6.06 eV per formula unit

### MgSb2O6
Space group Pmn2_1 (No. 31), 18 atoms in the conventional cell
Cell: a = 7.411 Å, b = 5.365 Å, c = 5.087 Å
Mg ×2 at 0.5000 0.3252 0.5290; neighbours 6 O at 2.04–2.22 Å
Sb ×4 at 0.2513 0.7584 0.5039; neighbours 6 O at 1.94–2.00 Å
O ×4 at 0.6832 0.0678 0.6772; neighbours 2 Sb at 1.94–1.97 Å, 1 Mg at 2.08 Å
O ×4 at 0.3155 0.5342 0.7923; neighbours 2 Sb at 1.96 Å, 1 Mg at 2.22 Å
O ×2 at 0.5000 0.2162 0.1448; neighbours 2 Sb at 2.00 Å, 1 Mg at 2.04 Å
O ×2 at 0.5000 0.6974 0.3898; neighbours 2 Sb at 1.96 Å, 1 Mg at 2.12 Å
Volume 101.1 Å³ per formula unit, formation energy -17.16 eV per formula unit